# Relaxed crystal structures (calculated, ±0.05 eV per atom)

### DyYZn2
Space group Fm-3m (No. 225), 16 atoms in the conventional cell
Cell: a = 7.099 Å
Dy ×4 at 0.5000 0.5000 0.5000; neighbours 8 Zn at 3.07 Å, 6 Y at 3.55 Å
Y ×4 at 0.5000 0.0000 0.5000; neighbours 8 Zn at 3.07 Å, 6 Dy at 3.55 Å
Zn ×8 at 0.2500 0.2500 0.2500; neighbours 4 Y at 3.07 Å, 4 Dy at 3.07 Å
Volume 89.5 Å³ per formula unit, formation energy -1.44 eV per formula unit

---

### YbDy3
Space group I4/mmm (No. 139), 8 atoms in the conventional cell
Cell: a = 4.990 Å, c = 9.989 Å
Yb ×2 at 0.5000 0.5000 0.5000; neighbours 12 Dy at 3.53 Å
Dy ×4 at 0.5000 0.0000 0.7500; neighbours 8 Dy at 3.53 Å, 4 Yb at 3.53 Å
Dy ×2 at 0.0000 0.0000 0.5000; neighbours 4 Yb at 3.53 Å, 8 Dy at 3.53 Å
Volume 124.4 Å³ per formula unit, formation energy 0.29 eV per formula unit

---

### Yb3Dy
Space group P6_3/mmc (No. 194), 8 atoms in the conventional cell
Cell: a = 7.352 Å, c = 5.966 Å
Yb ×6 at 0.3383 0.1692 0.7500; neighbours 8 Yb at 3.62–3.73 Å, 4 Dy at 3.64–3.68 Å
Dy ×2 at 0.6667 0.3333 0.2500; neighbours 12 Yb at 3.64–3.68 Å
Volume 139.7 Å³ per formula unit, formation energy 0.32 eV per formula unit

---

### DyZn2
Space group Imma (No. 74), 12 atoms in the conventional cell
Cell: a = 4.456 Å, b = 7.056 Å, c = 7.558 Å
Dy ×4 at 0.5000 0.2500 0.0307; neighbours 12 Zn at 3.05–3.21 Å, 8 Dy at 3.56–4.79 Å
Zn ×8 at 0.5000 0.4563 0.6657; neighbours 4 Zn at 2.57–2.91 Å, 6 Dy at 3.05–3.21 Å
Volume 59.4 Å³ per formula unit, formation energy -1.19 eV per formula unit

# Relaxed crystal structures (±1.2 kcal/mol per atom)

### DyZn3
Space group Pnma (No. 62), 16 atoms in the conventional cell
Cell: a = 6.652 Å, b = 4.363 Å, c = 10.038 Å
Dy ×4 at 0.2776 0.2500 0.1607; neighbours 15 Zn at 2.97–3.88 Å, 4 Dy at 3.78–4.36 Å
Zn ×4 at 0.5383 0.2500 0.6057; neighbours 5 Zn at 2.57–2.78 Å, 5 Dy at 3.08–3.43 Å
Zn ×4 at 0.2794 0.7500 0.9556; neighbours 6 Zn at 2.58–2.78 Å, 5 Dy at 2.98–3.88 Å
Zn ×4 at 0.5809 0.7500 0.1469; neighbours 5 Zn at 2.57–2.78 Å, 5 Dy at 2.97–3.23 Å
Volume 72.8 Å³ per formula unit, formation energy -33 kcal/mol

### Dy3Zr
Space group I4/mmm (No. 139), 8 atoms in the conventional cell
Cell: a = 4.825 Å, c = 9.622 Å
Dy ×4 at 0.0000 0.5000 0.2500; neighbours 8 Dy at 3.41 Å, 4 Zr at 3.41 Å
Dy ×2 at 0.0000 0.0000 0.5000; neighbours 8 Dy at 3.41 Å, 4 Zr at 3.41 Å
Zr ×2 at 0.0000 0.0000 0.0000; neighbours 12 Dy at 3.41 Å
Volume 112.0 Å³ per formula unit, formation energy 10 kcal/mol
Same arrangement of atoms: NaHo3, Tb3Eu, KYb3, MgTl3

### Er
Space group P6_3/mmc (No. 194), 4 atoms in the conventional cell
Cell: a = 3.494 Å, c = 11.274 Å
Er ×2 at 0.0000 0.0000 0.0000; neighbours 12 Er at 3.47–3.49 Å
Er ×2 at 0.3333 0.6667 0.2500; neighbours 12 Er at 3.47–3.49 Å
Volume 29.8 Å³ per formula unit, formation energy 0 kcal/mol
Same arrangement of atoms: Cu, Nd, Tm, Pb

### Er
Space group P6_3/mmc (No. 194), 2 atoms in the conventional cell
Cell: a = 3.522 Å, c = 5.584 Å
Er ×2 at 0.3333 0.6667 0.2500; neighbours 12 Er at 3.45–3.52 Å
Volume 30.0 Å³ per formula unit, formation energy 0 kcal/mol
Same arrangement of atoms: Gd, Cs, K, Mg

### Er
Space group Fm-3m (No. 225), 4 atoms in the conventional cell
Cell: a = 4.918 Å
Er ×4 at 0.0000 0.0000 0.0000; neighbours 12 Er at 3.48 Å
Volume 29.7 Å³ per formula unit, formation energy 1 kcal/mol
Same arrangement of atoms: Co, Y, Ba, Rh

### Er
Space group R-3m (No. 166), 9 atoms in the conventional cell
Cell: a = 3.505 Å, c = 25.283 Å
Er ×3 at 0.0000 0.0000 0.0000; neighbours 12 Er at 3.47–3.50 Å
Er ×6 at 0.0000 0.0000 0.2218; neighbours 12 Er at 3.44–3.50 Å
Volume 29.9 Å³ per formula unit, formation energy 0 kcal/mol
Same arrangement of atoms: Rb, Nd, Tl, Lu

### EuEr
Space group P-6m2 (No. 187), 2 atoms in the conventional cell
Cell: a = 3.670 Å, c = 6.060 Å
Eu ×1 at 0.0000 0.0000 0.0000; neighbours 6 Eu at 3.67 Å, 6 Er at 3.70 Å
Er ×1 at 0.3333 0.6667 0.5000; neighbours 6 Er at 3.67 Å, 6 Eu at 3.70 Å
Volume 70.7 Å³ per formula unit, formation energy 7 kcal/mol
Same arrangement of atoms: NaAc, DyZr, SrCa, SrTb

### EuEr2O4
Space group Pnma (No. 62), 28 atoms in the conventional cell
Cell: a = 9.971 Å, b = 3.374 Å, c = 11.822 Å
Eu ×4 at 0.7475 0.2500 0.1493; neighbours 8 O at 2.59–2.86 Å
Er ×4 at 0.5771 0.2500 0.8898; neighbours 6 O at 2.19–2.33 Å
Er ×4 at 0.0772 0.2500 0.1116; neighbours 6 O at 2.23–2.30 Å
O ×4 at 0.5749 0.2500 0.5774; neighbours 3 Er at 2.23–2.30 Å, 2 Eu at 2.59 Å
O ×4 at 0.8748 0.2500 0.5192; neighbours 3 Er at 2.29–2.33 Å, 2 Eu at 2.59 Å
O ×4 at 0.7886 0.2500 0.8271; neighbours 3 Er at 2.24–2.27 Å, 2 Eu at 2.72 Å
O ×4 at 0.9857 0.2500 0.2836; neighbours 3 Er at 2.19–2.23 Å, 2 Eu at 2.73–2.86 Å
Volume 99.4 Å³ per formula unit, formation energy -597 kcal/mol